Relaxed crystal structure (computed, ±1.2 kcal/mol per atom)

### Au3N
Space group P-1 (No. 2), 8 atoms in the conventional cell
Cell: a = 2.779 Å, b = 5.713 Å, c = 8.742 Å, α = 100.51 °, β = 90.20 °, γ = 90.01 °
Au ×2 at 0.2495 0.6638 0.6301; neighbours 10 Au at 2.78–3.01 Å
Au ×2 at 0.2542 0.5391 0.1405; neighbours 8 Au at 2.78–2.86 Å
Au ×2 at 0.7481 0.8385 0.3859; neighbours 10 Au at 2.78–2.88 Å
N ×2 at 0.0541 0.0078 0.0612; neighbours 1 N at 1.10 Å
Volume 68.2 Å³ per formula unit, formation energy 28 kcal/mol


Relaxed crystal structure (±5 kJ/mol per atom)

### AuN2
Space group P2_1/c (No. 14), 6 atoms in the conventional cell
Cell: a = 2.861 Å, b = 5.040 Å, c = 5.854 Å, β = 91.09 °
Au ×2 at 0.0000 0.0000 0.0000; neighbours 4 N at 2.15–2.55 Å
N ×4 at 0.0003 0.4186 0.0696; neighbours 1 N at 1.16 Å, 2 Au at 2.15–2.55 Å
Volume 42.2 Å³ per formula unit, formation energy 264 kJ/mol